## Li2MnFeB2O6 polymorphs (calculated, machine-learned potential, ±8 kJ/mol)

A) P1, 118.5 Å³ per formula unit, energy above the lowest 5.7 kJ/mol; a = 5.101 Å, b = 5.170 Å, c = 5.849 Å, α = 90.7 °, β = 113.8 °, γ = 119.5 °
   Li: 4 O at 1.89–2.02 Å
   Mn: 5 O at 2.05–2.34 Å
   Fe: 5 O at 1.97–2.29 Å
   B: 3 O at 1.36–1.39 Å
   O: 1 B at 1.36–1.39 Å, 1 to 2 Li at 1.89–2.02 Å, 0 to 1 Mn at 2.05–2.34 Å, 0 to 1 Fe at 1.97–2.29 Å

B) P-1, 118.5 Å³ per formula unit, energy above the lowest 5.1 kJ/mol; a = 5.093 Å, b = 5.163 Å, c = 10.693 Å, α = 76.4 °, β = 78.4 °, γ = 60.7 °
   Li: 4 O at 1.89–2.03 Å
   Mn: 5 O at 2.05–2.35 Å
   Fe: 5 O at 1.97–2.28 Å
   B: 3 O at 1.36–1.39 Å
   O: 1 B at 1.36–1.39 Å, 1 to 2 Li at 1.89–2.03 Å, 0 to 2 Fe at 1.97–2.28 Å, 0 to 2 Mn at 2.05–2.35 Å

C) P-1, 118.6 Å³ per formula unit, energy above the lowest 5.7 kJ/mol; a = 5.184 Å, b = 5.858 Å, c = 8.844 Å, α = 102.9 °, β = 90.9 °, γ = 114.1 °
   Li: 4 O at 1.89–2.03 Å
   Mn: 5 O at 2.05–2.29 Å
   Fe: 5 O at 1.98–2.34 Å
   B: 3 O at 1.37–1.39 Å
   O: 1 B at 1.37–1.39 Å, 1 to 2 Li at 1.89–2.03 Å, 0 to 2 Fe at 1.98–2.34 Å, 0 to 2 Mn at 2.05–2.29 Å

D) P-6, 117.6 Å³ per formula unit, energy above the lowest 2.4 kJ/mol; a = 8.103 Å, c = 6.203 Å
   Li: 4 O at 1.93–1.97 Å
   Mn: 5 O at 2.07–2.15 Å
   Fe: 5 O at 2.00–2.13 Å
   B: 3 O at 1.38 Å
   O: 1 B at 1.38 Å, 1 to 2 Li at 1.93–1.97 Å, 0 to 1 Fe at 2.00–2.13 Å, 0 to 1 Mn at 2.07–2.15 Å

E) P1, 116.7 Å³ per formula unit, energy above the lowest 0.5 kJ/mol; a = 5.142 Å, b = 5.160 Å, c = 10.140 Å, α = 88.6 °, β = 89.5 °, γ = 60.2 °
   Li: 4 O at 1.86–2.05 Å
   Mn: 5 O at 2.05–2.25 Å
   Fe: 5 O at 1.96–2.22 Å
   B: 3 O at 1.37–1.39 Å
   O: 1 B at 1.37–1.39 Å, 1 to 2 Li at 1.86–2.05 Å, 0 to 2 Fe at 1.96–2.22 Å, 0 to 2 Mn at 2.05–2.25 Å

F) Cc, 116.7 Å³ per formula unit, energy above the lowest 0.6 kJ/mol; a = 5.156 Å, b = 8.945 Å, c = 10.125 Å, β = 91.5 °
   Li: 4 O at 1.85–2.02 Å
   Mn: 5 O at 2.06–2.24 Å
   Fe: 5 O at 1.96–2.22 Å
   B: 3 O at 1.37–1.39 Å
   O: 1 B at 1.37–1.39 Å, 1 to 2 Li at 1.85–2.02 Å, 0 to 1 Fe at 1.96–2.22 Å, 0 to 1 Mn at 2.06–2.24 Å

G) Cc, 116.8 Å³ per formula unit, energy above the lowest 0.0 kJ/mol; a = 5.168 Å, b = 8.906 Å, c = 10.150 Å, β = 91.2 °
   Li: 4 O at 1.88–2.04 Å
   Mn: 5 O at 2.05–2.25 Å
   Fe: 5 O at 1.97–2.20 Å
   B: 3 O at 1.37–1.39 Å
   O: 1 B at 1.37–1.39 Å, 1 to 2 Li at 1.88–2.04 Å, 0 to 1 Mn at 2.05–2.25 Å, 0 to 1 Fe at 1.97–2.20 Å

H) P-1, 118.6 Å³ per formula unit, energy above the lowest 6.4 kJ/mol; a = 5.089 Å, b = 5.860 Å, c = 9.007 Å, α = 75.9 °, β = 89.6 °, γ = 66.3 °
   Li: 4 O at 1.88–2.02 Å
   Mn: 5 O at 2.04–2.31 Å
   Fe: 5 O at 1.99–2.31 Å
   B: 3 O at 1.37–1.40 Å
   O: 1 B at 1.37–1.40 Å, 1 to 2 Li at 1.88–2.02 Å, 0 to 2 Mn at 2.04–2.31 Å, 0 to 2 Fe at 1.99–2.31 Å

## Li4Mn3FeB4O12 polymorphs (±4 kcal/mol)

a) P1, 235.6 Å³ per formula unit, energy above the lowest 0.0 kcal/mol
   Li: 4 O at 1.86–2.04 Å
   Mn: 5 O at 2.05–2.25 Å
   Fe: 5 O at 1.97–2.20 Å
   B: 3 O at 1.37–1.39 Å
   O: 1 B at 1.37–1.39 Å, 1 to 2 Li at 1.86–2.04 Å, 0 to 2 Mn at 2.05–2.25 Å, 0 to 1 Fe at 1.97–2.20 Å

b) P1, 239.1 Å³ per formula unit, energy above the lowest 1.8 kcal/mol
   Li: 4 O at 1.89–2.03 Å
   Mn: 5 O at 2.06–2.34 Å
   Fe: 5 O at 1.98–2.28 Å
   B: 3 O at 1.36–1.39 Å
   O: 1 B at 1.36–1.39 Å, 1 to 2 Li at 1.89–2.03 Å, 0 to 2 Mn at 2.06–2.34 Å, 0 to 1 Fe at 1.98–2.28 Å

c) P1, 235.7 Å³ per formula unit, energy above the lowest 0.3 kcal/mol
   Li: 4 O at 1.86–2.04 Å
   Mn: 5 O at 2.05–2.25 Å
   Fe: 5 O at 1.97–2.24 Å
   B: 3 O at 1.37–1.39 Å
   O: 1 B at 1.37–1.39 Å, 1 to 2 Li at 1.86–2.04 Å, 0 to 2 Mn at 2.05–2.25 Å, 0 to 2 Fe at 1.97–2.24 Å

d) P-1, 239.1 Å³ per formula unit, energy above the lowest 1.7 kcal/mol
   Li: 4 O at 1.89–2.03 Å
   Mn: 5 O at 2.06–2.31 Å
   Fe: 5 O at 1.97–2.33 Å
   B: 3 O at 1.37–1.39 Å
   O: 1 B at 1.37–1.39 Å, 1 to 2 Li at 1.89–2.03 Å, 0 to 2 Fe at 1.97–2.33 Å, 0 to 2 Mn at 2.06–2.31 Å

## Li4FeB2O6 polymorphs (±7 meV/atom)

a) P2_1/c, 116.8 Å³ per formula unit, energy above the lowest 0 meV/atom
   Li: 4 to 5 O at 1.86–2.28 Å
   Fe: 6 O at 2.05–2.40 Å
   B: 3 O at 1.35–1.41 Å
   O: 1 B at 1.35–1.41 Å, 2 to 4 Li at 1.86–2.28 Å, 0 to 2 Fe at 2.05–2.40 Å
b) P-1, 116.8 Å³ per formula unit, energy above the lowest 0 meV/atom
   Li: 4 to 5 O at 1.86–2.29 Å
   Fe: 6 O at 2.05–2.41 Å
   B: 3 O at 1.35–1.41 Å
   O: 1 B at 1.35–1.41 Å, 2 to 4 Li at 1.86–2.29 Å, 0 to 2 Fe at 2.05–2.41 Å

## Fe3BO5 polymorphs (±1.4 kcal/mol)

A) P2/m, 87.8 Å³ per formula unit, energy above the lowest 1.0 kcal/mol; a = 5.447 Å, b = 3.037 Å, c = 10.639 Å, β = 93.7 °
   Fe: 6 O at 1.94–2.19 Å
   B: 3 O at 1.37 Å
   O: 0 to 1 B at 1.37 Å, 3 to 5 Fe at 1.94–2.19 Å

B) Pbam, 87.8 Å³ per formula unit, energy above the lowest 0.0 kcal/mol; a = 9.413 Å, b = 12.292 Å, c = 3.035 Å
   Fe: 6 O at 1.95–2.18 Å
   B: 3 O at 1.37 Å
   O: 0 to 1 B at 1.37 Å, 3 to 5 Fe at 1.95–2.18 Å

## Li9Fe4B8O24 polymorphs (±7 kcal/mol)

a) P1, 430.0 Å³ per formula unit, energy above the lowest 4.0 kcal/mol; a = 5.098 Å, b = 8.836 Å, c = 9.552 Å, α = 89.7 °, β = 87.9 °, γ = 89.5 °
   Li: 4 to 5 O at 1.89–2.32 Å
   Fe: 5 O at 1.79–2.06 Å
   B: 3 O at 1.32–1.42 Å
   O: 1 B at 1.32–1.42 Å, 0 to 1 Fe at 1.79–2.06 Å, 1 to 3 Li at 1.89–2.32 Å
b) P1, 494.2 Å³ per formula unit, energy above the lowest 53.3 kcal/mol; a = 8.069 Å, b = 8.241 Å, c = 8.659 Å, α = 68.7 °, β = 68.4 °, γ = 75.2 °
   Li: 4 O at 1.82–2.24 Å
   Fe: 4 to 5 O at 1.83–2.52 Å
   B: 3 O at 1.31–1.43 Å
   O: 1 B at 1.31–1.43 Å, 1 to 3 Li at 1.82–2.24 Å, 0 to 2 Fe at 1.83–2.52 Å
c) P1, 487.2 Å³ per formula unit, energy above the lowest 53.3 kcal/mol; a = 8.101 Å, b = 8.169 Å, c = 8.649 Å, α = 67.9 °, β = 67.9 °, γ = 75.3 °
   Li: 4 O at 1.83–2.16 Å
   Fe: 4 O at 1.82–1.90 Å
   B: 3 O at 1.31–1.43 Å
   O: 1 B at 1.31–1.43 Å, 0 to 1 Fe at 1.82–1.90 Å, 1 to 3 Li at 1.83–2.16 Å
d) P1, 416.7 Å³ per formula unit, energy above the lowest 0.0 kcal/mol; a = 10.026 Å, b = 10.049 Å, c = 10.543 Å, α = 103.6 °, β = 102.9 °, γ = 118.6 °
   Li: 4 to 5 O at 1.84–2.46 Å
   Fe: 6 O at 1.81–2.59 Å
   B: 3 O at 1.33–1.42 Å
   O: 1 B at 1.33–1.42 Å, 1 Fe at 1.81–2.59 Å, 1 to 3 Li at 1.84–2.46 Å